Relaxed crystal structures (computed, machine-learned potential, ±0.05 eV/atom)

### Ba3Cr2O8
Space group Pc (No. 7), 26 atoms in the conventional cell
Cell: a = 7.839 Å, b = 5.706 Å, c = 9.902 Å, β = 115.02 °
Ba ×2 at 0.0000 0.7427 0.9854; neighbours 11 O at 2.71–3.62 Å
Ba ×2 at 0.3829 0.7480 0.7923; neighbours 10 O at 2.63–2.96 Å
Ba ×2 at 0.6171 0.7496 0.2038; neighbours 10 O at 2.63–2.95 Å
Cr ×2 at 0.7796 0.2501 0.0922; neighbours 4 O at 1.69–1.71 Å
Cr ×2 at 0.2204 0.7548 0.4059; neighbours 4 O at 1.69–1.71 Å
O ×2 at 0.0146 0.7259 0.6898; neighbours 1 Cr at 1.69 Å, 4 Ba at 2.63–3.62 Å
O ×2 at 0.9854 0.7560 0.3504; neighbours 1 Cr at 1.69 Å, 3 Ba at 2.63–3.14 Å
O ×2 at 0.3073 0.5099 0.5132; neighbours 1 Cr at 1.71 Å, 4 Ba at 2.72–2.91 Å
O ×2 at 0.3078 0.9991 0.0115; neighbours 1 Cr at 1.71 Å, 4 Ba at 2.74–2.96 Å
O ×2 at 0.2977 0.7552 0.2690; neighbours 1 Cr at 1.70 Å, 4 Ba at 2.79–2.94 Å
O ×2 at 0.6961 0.5101 0.4788; neighbours 1 Cr at 1.71 Å, 4 Ba at 2.76–2.95 Å
O ×2 at 0.7008 0.0068 0.9845; neighbours 1 Cr at 1.70 Å, 4 Ba at 2.78–2.92 Å
O ×2 at 0.6901 0.7559 0.7228; neighbours 1 Cr at 1.71 Å, 4 Ba at 2.71–2.93 Å
Volume 200.7 Å³ per formula unit, formation energy -2.685 eV/atom

### NaGaH8N4
Space group P2_1 (No. 4), 56 atoms in the conventional cell
Cell: a = 7.283 Å, b = 5.831 Å, c = 13.237 Å, β = 94.75 °
Na ×2 at 0.2995 0.1804 0.0759; neighbours 4 N at 2.39–2.49 Å
Na ×2 at 0.2995 0.3210 0.5763; neighbours 4 N at 2.39–2.49 Å
Ga ×2 at 0.2266 0.8425 0.8951; neighbours 4 N at 1.91 Å
Ga ×2 at 0.2267 0.6576 0.3951; neighbours 4 N at 1.91 Å
H ×2 at 0.4000 0.5743 0.7973; neighbours 1 N at 1.02 Å
H ×2 at 0.3997 0.9238 0.2959; neighbours 1 N at 1.02 Å
H ×2 at 0.4121 0.8259 0.7500; neighbours 1 N at 1.02 Å
H ×2 at 0.4131 0.6708 0.2503; neighbours 1 N at 1.02 Å
H ×2 at 0.3068 0.2294 0.8323; neighbours 1 N at 1.01 Å
H ×2 at 0.3063 0.2697 0.3328; neighbours 1 N at 1.01 Å
H ×2 at 0.4000 0.7035 0.0548; neighbours 1 N at 1.02 Å
H ×2 at 0.4002 0.7977 0.5545; neighbours 1 N at 1.02 Å
H ×2 at 0.1823 0.6462 0.0592; neighbours 1 N at 1.01 Å
H ×2 at 0.1826 0.8551 0.5589; neighbours 1 N at 1.01 Å
H ×2 at 0.1225 0.2543 0.8917; neighbours 1 N at 1.02 Å
H ×2 at 0.1219 0.2460 0.3923; neighbours 1 N at 1.02 Å
H ×2 at 0.0171 0.0764 0.1688; neighbours 1 N at 1.02 Å
H ×2 at 0.0164 0.4242 0.6691; neighbours 1 N at 1.02 Å
H ×2 at 0.0553 0.3239 0.2192; neighbours 1 N at 1.02 Å
H ×2 at 0.0551 0.1765 0.7192; neighbours 1 N at 1.02 Å
N ×2 at 0.4234 0.7408 0.8173; neighbours 2 H at 1.02 Å, 1 Ga at 1.93 Å, 1 Na at 2.39 Å
N ×2 at 0.4237 0.7581 0.3171; neighbours 2 H at 1.02 Å, 1 Ga at 1.93 Å, 1 Na at 2.39 Å
N ×2 at 0.2712 0.7648 0.0355; neighbours 2 H at 1.01 Å, 1 Ga at 1.91 Å, 1 Na at 2.49 Å
N ×2 at 0.2714 0.7361 0.5353; neighbours 2 H at 1.01 Å, 1 Ga at 1.91 Å, 1 Na at 2.49 Å
N ×2 at 0.2455 0.1717 0.8935; neighbours 2 H at 1.01 Å, 1 Ga at 1.92 Å, 1 Na at 2.41 Å
N ×2 at 0.2450 0.3283 0.3939; neighbours 2 H at 1.01 Å, 1 Ga at 1.92 Å, 1 Na at 2.41 Å
N ×2 at 0.9827 0.7465 0.8481; neighbours 2 H at 1.02 Å, 1 Ga at 1.92 Å, 1 Na at 2.39 Å
N ×2 at 0.9830 0.7541 0.3480; neighbours 2 H at 1.02 Å, 1 Ga at 1.92 Å, 1 Na at 2.39 Å
Volume 140.0 Å³ per formula unit, formation energy -0.381 eV/atom

### CeNi2Ga2
Space group I4/mmm (No. 139), 10 atoms in the conventional cell
Cell: a = 4.194 Å, c = 9.645 Å
Ce ×2 at 0.5000 0.5000 0.5000; neighbours 8 Ni at 3.20 Å, 10 Ga at 3.24–3.53 Å, 4 Ce at 4.19 Å
Ga ×4 at 0.5000 0.5000 0.8656; neighbours 4 Ni at 2.37 Å, 1 Ga at 2.59 Å, 5 Ce at 3.24–3.53 Å
Ni ×4 at 0.5000 0.0000 0.7500; neighbours 4 Ga at 2.37 Å, 4 Ni at 2.97 Å, 4 Ce at 3.20 Å
Volume 84.8 Å³ per formula unit, formation energy -0.622 eV/atom
Same arrangement of atoms: SmRu2Si2, UFe2Ge2, PrRu2Si2, ThFe2Si2

Relaxed crystal structures (±0.03 eV/atom)

Li2FeSi3O8
Space group P2_1 (No. 4), 28 atoms in the conventional cell
Cell: a = 5.074 Å, b = 9.623 Å, c = 6.846 Å, β = 91.08 °
Li ×2 at 0.9251 0.8993 0.7431; neighbours 4 O at 1.89–2.30 Å
Li ×2 at 0.4196 0.6530 0.2634; neighbours 3 O at 1.83–2.04 Å
Fe ×2 at 0.9047 0.8153 0.2597; neighbours 4 O at 1.95–2.00 Å
Si ×2 at 0.4956 0.6727 0.7311; neighbours 4 O at 1.60–1.66 Å
Si ×2 at 0.9939 0.0818 0.0302; neighbours 4 O at 1.59–1.65 Å
Si ×2 at 0.6026 0.4077 0.5274; neighbours 4 O at 1.59–1.68 Å
O ×2 at 0.9323 0.1337 0.8112; neighbours 1 Si at 1.61 Å, 2 Li at 1.86–2.30 Å, 1 Fe at 2.00 Å
O ×2 at 0.2030 0.6535 0.8107; neighbours 2 Si at 1.60–1.64 Å
O ×2 at 0.2902 0.1335 0.1021; neighbours 2 Si at 1.61–1.65 Å
O ×2 at 0.0308 0.4178 0.9804; neighbours 1 Si at 1.59 Å, 1 Li at 1.91 Å, 1 Fe at 1.95 Å
O ×2 at 0.4538 0.3358 0.3308; neighbours 2 Si at 1.65–1.68 Å, 1 Li at 2.07 Å
O ×2 at 0.5195 0.8355 0.2864; neighbours 1 Si at 1.59 Å, 1 Li at 1.83 Å, 1 Fe at 1.98 Å
O ×2 at 0.4737 0.0764 0.4685; neighbours 2 Si at 1.66 Å, 1 Li at 2.04 Å
O ×2 at 0.9097 0.3841 0.5003; neighbours 1 Si at 1.59 Å, 1 Li at 1.89 Å, 1 Fe at 1.99 Å
Volume 167.1 Å³ per formula unit, formation energy -2.723 eV/atom

Li2MnS2O8
Space group Pbca (No. 61), 104 atoms in the conventional cell
Cell: a = 9.249 Å, b = 13.724 Å, c = 9.338 Å
Li ×8 at 0.7769 0.1253 0.4694; neighbours 6 O at 2.11–2.26 Å
Li ×8 at 0.0469 0.1285 0.2818; neighbours 4 O at 1.95–2.10 Å
Mn ×8 at 0.8997 0.3764 0.3573; neighbours 6 O at 2.09–2.22 Å
S ×8 at 0.9287 0.7695 0.4277; neighbours 4 O at 1.46–1.48 Å
S ×8 at 0.3125 0.0106 0.3365; neighbours 4 O at 1.47 Å
O ×8 at 0.3026 0.0247 0.4921; neighbours 1 S at 1.47 Å, 1 Mn at 2.15 Å, 1 Li at 2.22 Å
O ×8 at 0.9993 0.1576 0.4827; neighbours 1 S at 1.46 Å, 2 Li at 1.97–2.11 Å
O ×8 at 0.5420 0.1688 0.4780; neighbours 1 S at 1.48 Å, 1 Mn at 2.12 Å, 1 Li at 2.26 Å
O ×8 at 0.7702 0.7783 0.4318; neighbours 1 S at 1.47 Å, 1 Li at 2.17 Å, 1 Mn at 2.18 Å
O ×8 at 0.2642 0.4178 0.3112; neighbours 1 S at 1.48 Å, 1 Mn at 2.09 Å, 1 Li at 2.14 Å
O ×8 at 0.0356 0.5012 0.2895; neighbours 1 S at 1.48 Å, 1 Li at 2.02 Å, 1 Mn at 2.22 Å
O ×8 at 0.9823 0.7742 0.2790; neighbours 1 S at 1.48 Å, 1 Li at 2.10 Å, 1 Mn at 2.19 Å
O ×8 at 0.2488 0.0918 0.2561; neighbours 1 S at 1.47 Å, 2 Li at 1.95–2.17 Å
Volume 148.2 Å³ per formula unit, formation energy -2.028 eV/atom